Polymorphs of CaCuP2O7 (computed, ±7 meV/atom)

A) P2_1/c, 127.9 Å³ per formula unit, relative energy 0 meV/atom
   Ca: 8 O at 2.39–2.87 Å
   Cu: 5 O at 1.92–2.19 Å
   P: 4 O at 1.50–1.60 Å
   O: 1 to 2 P at 1.50–1.60 Å, 0 to 1 Cu at 1.92–2.19 Å, 0 to 2 Ca at 2.39–2.87 Å

B) P-1, 126.6 Å³ per formula unit, relative energy 23 meV/atom
   Ca: 7 O at 2.25–2.63 Å
   Cu: 5 O at 1.95–2.27 Å
   P: 4 O at 1.49–1.60 Å
   O: 1 to 2 P at 1.49–1.60 Å, 0 to 1 Cu at 1.95–2.27 Å, 0 to 2 Ca at 2.25–2.63 Å

C) P2_1/c, 125.4 Å³ per formula unit, relative energy 48 meV/atom
   Ca: 7 O at 2.30–2.69 Å
   Cu: 6 O at 1.98–2.38 Å
   P: 4 O at 1.49–1.61 Å
   O: 1 to 2 P at 1.49–1.61 Å, 0 to 2 Ca at 2.30–2.69 Å, 0 to 2 Cu at 1.98–2.38 Å

D) P-1, 124.8 Å³ per formula unit, relative energy 12 meV/atom
   Ca: 9 O at 2.30–3.13 Å
   Cu: 5 O at 1.94–2.37 Å
   P: 4 O at 1.49–1.61 Å
   O: 1 to 2 P at 1.49–1.61 Å, 0 to 1 Cu at 1.94–2.37 Å, 1 to 2 Ca at 2.30–3.13 Å

* * *

Polymorphs of CaCuN (±1.9 kJ/mol)

A) C2/m, 52.2 Å³ per formula unit, energy above the lowest 0.0 kJ/mol; a = 17.208 Å, b = 3.828 Å, c = 6.755 Å, β = 110.3 °
   Ca (0.258, 0.000, 0.314): 4 N at 2.32–2.57 Å
   Ca (0.053, 0.500, 0.335): 3 N at 2.27–2.49 Å
   Cu (0.365, 0.000, 0.990): 2 N at 1.84–1.89 Å
   Cu (0.095, 0.000, 0.722): 2 N at 1.92 Å
   N (0.403, 0.000, 0.289): 3 Cu at 1.89–1.92 Å, 3 Ca at 2.39–2.57 Å
   N (0.180, 0.500, 0.300): 1 Cu at 1.84 Å, 4 Ca at 2.27–2.45 Å

B) P-6m2, 54.8 Å³ per formula unit, energy above the lowest 19.2 kJ/mol; a = 4.139 Å, c = 3.696 Å
   Ca (0.667, 0.333, 0.000): 3 N at 2.39 Å
   Cu (0.333, 0.667, 0.500): 2 N at 1.85 Å
   N (0.333, 0.667, 0.000): 2 Cu at 1.85 Å, 3 Ca at 2.39 Å

* * *

Polymorphs of CaCuO2 (±0.6 kcal/mol)

1) P2_1/m, 49.6 Å³ per formula unit, energy above the lowest 7.2 kcal/mol; a = 7.927 Å, b = 2.991 Å, c = 8.400 Å, β = 95.4 °
   Ca (0.419, 0.750, 0.822): 6 O at 2.25–2.43 Å
   Ca (0.689, 0.750, 0.541): 6 O at 2.25–2.41 Å
   Cu (0.218, 0.750, 0.113): 4 O at 1.96–2.06 Å
   Cu (0.047, 0.250, 0.699): 4 O at 1.96–2.03 Å
   O (0.682, 0.750, 0.996): 2 Cu at 1.96 Å, 3 Ca at 2.33–2.43 Å
   O (0.103, 0.250, 0.231): 4 Cu at 2.03–2.06 Å, 1 Ca at 2.41 Å
   O (0.464, 0.750, 0.334): 5 Ca at 2.25–2.37 Å
   O (0.179, 0.750, 0.627): 2 Cu at 1.96 Å, 3 Ca at 2.36–2.39 Å
2) P4/mmm, 46.4 Å³ per formula unit, energy above the lowest 0.0 kcal/mol; a = 3.834 Å, c = 3.155 Å
   Ca (0.500, 0.500, 0.500): 8 O at 2.48 Å
   Cu (0.000, 0.000, 0.000): 4 O at 1.92 Å
   O (0.500, 0.000, 0.000): 2 Cu at 1.92 Å, 4 Ca at 2.48 Å
3) P-1, 48.9 Å³ per formula unit, energy above the lowest 7.7 kcal/mol; a = 3.793 Å, b = 6.894 Å, c = 7.806 Å, α = 97.8 °, β = 102.4 °, γ = 95.6 °
   Ca (0.413, 0.650, 0.307): 7 O at 2.33–2.65 Å
   Ca (0.267, 0.235, 0.019): 7 O at 2.36–2.81 Å
   Cu (0.131, 0.666, 0.654): 4 O at 1.89–1.94 Å
   Cu (0.804, 0.961, 0.635): 4 O at 1.93–1.99 Å
   O (0.366, 0.312, 0.343): 3 Cu at 1.89–1.97 Å, 3 Ca at 2.38–2.65 Å
   O (0.311, 0.913, 0.151): 1 Cu at 1.93 Å, 4 Ca at 2.33–2.58 Å
   O (0.194, 0.521, 0.846): 1 Cu at 1.90 Å, 5 Ca at 2.40–2.81 Å
   O (0.020, 0.812, 0.456): 3 Cu at 1.93–1.99 Å, 2 Ca at 2.36–2.43 Å
4) Cmmm, 46.7 Å³ per formula unit, energy above the lowest 3.6 kcal/mol; a = 5.406 Å, b = 11.018 Å, c = 3.135 Å
   Ca (0.000, 0.365, 0.500): 8 O at 2.43–2.54 Å
   Cu (0.500, 0.378, 0.000): 4 O at 1.92–1.95 Å
   O (0.250, 0.250, 0.000): 2 Cu at 1.95 Å, 4 Ca at 2.43 Å
   O (0.754, 0.500, 0.000): 2 Cu at 1.92 Å, 4 Ca at 2.54 Å